Polymorphs of ZrNO6 (calculated, ±7 meV/atom)

a) P1, 124.6 Å³ per formula unit, energy above the lowest 137 meV/atom
   Zr: 7 O at 1.91–2.59 Å
   N: 2 O at 1.18–1.21 Å
   O: 0 to 2 Zr at 1.91–2.59 Å, 0 to 1 O at 1.21–1.53 Å, 0 to 1 N at 1.18–1.21 Å

b) P-1, 132.3 Å³ per formula unit, energy above the lowest 230 meV/atom
   Zr: 6 O at 1.90–2.15 Å
   N: 1 O at 1.13 Å
   O: 0 to 2 Zr at 1.90–2.15 Å, 0 to 1 O at 1.22–1.53 Å, 0 to 1 N at 1.13 Å

c) C2/m, 121.2 Å³ per formula unit, energy above the lowest 0 meV/atom
   Zr: 8 O at 2.10–2.25 Å
   N: 3 O at 1.19–1.30 Å
   O: 0 to 1 O at 1.53 Å, 0 to 2 Zr at 2.10–2.25 Å, 0 to 1 N at 1.19–1.30 Å


Polymorphs of ZrNbFe4 (±0.9 kcal/mol)

A) P-3m1, 83.9 Å³ per formula unit, energy above the lowest 0.5 kcal/mol; a = 4.916 Å, c = 8.021 Å
   Zr (0.667, 0.333, 0.933): 12 Fe at 2.89–2.94 Å, 3 Zr at 3.03 Å, 1 Nb at 3.04 Å
   Nb (0.333, 0.667, 0.445): 12 Fe at 2.79–2.89 Å, 3 Nb at 2.97 Å, 1 Zr at 3.04 Å
   Fe (0.000, 0.000, 0.500): 6 Fe at 2.43 Å, 6 Nb at 2.87 Å
   Fe (0.000, 0.000, 0.000): 6 Fe at 2.50 Å, 6 Zr at 2.89 Å
   Fe (0.832, 0.168, 0.255): 6 Fe at 2.43–2.50 Å, 3 Nb at 2.79–2.89 Å, 3 Zr at 2.89–2.94 Å

B) F-43m, 83.8 Å³ per formula unit, energy above the lowest 0.0 kcal/mol; a = 6.946 Å
   Zr (0.000, 0.000, 0.500): 12 Fe at 2.88 Å, 4 Nb at 3.01 Å
   Nb (0.250, 0.750, 0.250): 12 Fe at 2.88 Å, 4 Zr at 3.01 Å
   Fe (0.875, 0.875, 0.125): 6 Fe at 2.45 Å, 3 Nb at 2.88 Å, 3 Zr at 2.88 Å


Polymorphs of ZrNi2In (±3 kJ/mol)

1) Fm-3m, 61.0 Å³ per formula unit, relative energy 0.0 kJ/mol
   Zr: 8 Ni at 2.71 Å, 6 In at 3.13 Å
   In: 8 Ni at 2.71 Å, 6 Zr at 3.13 Å
   Ni: 4 In at 2.71 Å, 4 Zr at 2.71 Å
2) P4/mmm, 63.7 Å³ per formula unit, relative energy 59.4 kJ/mol
   Zr: 8 Ni at 2.68 Å, 2 In at 3.06 Å, 4 Zr at 3.22 Å
   In: 8 Ni at 2.81 Å, 2 Zr at 3.06 Å, 4 In at 3.22 Å
   Ni: 4 Zr at 2.68 Å, 4 In at 2.81 Å, 1 Ni at 2.84 Å


Polymorphs of ZrNiGe (±7 meV/atom)

A) Pnma, 46.4 Å³ per formula unit, energy above the lowest 0 meV/atom
   Zr: 6 Ge at 2.74–3.53 Å, 6 Ni at 2.85–3.09 Å, 6 Zr at 3.39–3.86 Å
   Ni: 4 Ge at 2.40–2.51 Å, 2 Ni at 2.83 Å, 6 Zr at 2.85–3.09 Å
   Ge: 4 Ni at 2.40–2.51 Å, 6 Zr at 2.74–3.53 Å
B) F-43m, 57.5 Å³ per formula unit, energy above the lowest 958 meV/atom
   Zr: 4 Ni at 2.65 Å, 4 Ge at 2.65 Å, 12 Zr at 4.33 Å
   Ni: 4 Zr at 2.65 Å
   Ge: 4 Zr at 2.65 Å


Polymorphs of ZrNiSn (±0.5 kcal/mol)

a) F-43m, 65.6 Å³ per formula unit, energy above the lowest 67.3 kcal/mol
   Zr: 4 Sn at 2.77 Å, 4 Ni at 2.77 Å
   Ni: 4 Zr at 2.77 Å, 6 Sn at 3.20 Å
   Sn: 4 Zr at 2.77 Å, 6 Ni at 3.20 Å

b) F-43m, 56.3 Å³ per formula unit, energy above the lowest 0.0 kcal/mol
   Zr: 4 Ni at 2.64 Å, 6 Sn at 3.04 Å, 12 Zr at 4.30 Å
   Ni: 4 Sn at 2.64 Å, 4 Zr at 2.64 Å
   Sn: 4 Ni at 2.64 Å, 6 Zr at 3.04 Å

c) F-43m, 62.6 Å³ per formula unit, energy above the lowest 54.3 kcal/mol
   Zr: 4 Sn at 2.73 Å, 6 Ni at 3.15 Å
   Ni: 4 Sn at 2.73 Å, 6 Zr at 3.15 Å
   Sn: 4 Zr at 2.73 Å, 4 Ni at 2.73 Å


Polymorphs of ZrO (±7 meV/atom)

a) R3m, 29.1 Å³ per formula unit, energy above the lowest 92 meV/atom
   Zr: 4 O at 2.02–2.25 Å
   O: 4 Zr at 2.02–2.25 Å
b) R-3m, 23.6 Å³ per formula unit, energy above the lowest 0 meV/atom
   Zr: 6 O at 2.30 Å
   O: 6 Zr at 2.30 Å